# Crystal structures (calculated, ±1.2 kcal/mol per atom)

### YbIrSb
Space group Pnma (No. 62), 12 atoms in the conventional cell
Cell: a = 7.042 Å, b = 4.501 Å, c = 7.747 Å
Yb ×4; neighbours 6 Ir at 2.98–3.39 Å, 6 Sb at 3.11–3.27 Å, 6 Yb at 3.62–4.50 Å
Sb ×4; neighbours 4 Ir at 2.63–2.74 Å, 6 Yb at 3.11–3.27 Å
Ir ×4; neighbours 4 Sb at 2.63–2.74 Å, 6 Yb at 2.98–3.39 Å
Volume 61.4 Å³ per formula unit, formation energy -54 kcal/mol

### Sc2Ir
Space group Fd-3m (No. 227), 96 atoms in the conventional cell
Cell: a = 12.227 Å
Sc ×16; neighbours 6 Ir at 2.69 Å, 6 Sc at 3.15 Å
Sc ×48; neighbours 4 Ir at 2.80–3.13 Å, 10 Sc at 3.15–3.25 Å
Ir ×32; neighbours 9 Sc at 2.69–3.13 Å, 3 Ir at 3.09 Å
Volume 57.1 Å³ per formula unit, formation energy -50 kcal/mol
Same arrangement of atoms: Sc2Pd, Sc2Ni

### Sc44Ir7
Space group F-43m (No. 216), 408 atoms in the conventional cell
Cell: a = 20.711 Å
Sc ×16
Sc ×16
Sc ×16
Sc ×16
Sc ×24
Sc ×24
Sc ×48
Sc ×48
Sc ×48
Sc ×48
Sc ×48
Ir ×16
Ir ×16
Ir ×24
Volume 1110.5 Å³ per formula unit, formation energy -394 kcal/mol
Same arrangement of atoms: Sc44Os7